Polymorphs of Li2MnO3 (computed, from a machine-learned potential, ±7 meV/atom)

a) C2/m, 49.2 Å³ per formula unit, energy above the lowest 51 meV/atom
   Li: 6 O at 1.98–2.21 Å
   Li: 6 O at 2.01–2.11 Å
   Li: 6 O at 2.03–2.06 Å
   Mn: 6 O at 1.77–2.04 Å
   O: 2 Mn at 1.89 Å, 4 Li at 2.01–2.18 Å
   O: 1 Mn at 1.77 Å, 5 Li at 1.98–2.06 Å
   O: 3 Mn at 1.94–2.04 Å, 3 Li at 2.11–2.21 Å
b) P-1, 53.3 Å³ per formula unit, energy above the lowest 376 meV/atom
   Li: 5 O at 1.98–2.15 Å
   Li: 6 O at 2.06–2.28 Å
   Li: 6 O at 1.93–2.23 Å
   Mn: 6 O at 1.90–2.29 Å, 2 Mn at 2.79 Å
   O: 6 Li at 1.93–2.23 Å
   O: 3 Mn at 1.92–2.29 Å, 3 Li at 2.06–2.28 Å
   O: 3 Mn at 1.90–2.20 Å, 2 Li at 2.12–2.15 Å
c) C2/m, 48.8 Å³ per formula unit, energy above the lowest 0 meV/atom
   Li: 6 O at 2.04 Å
   Li: 6 O at 1.99–2.13 Å
   Li: 6 O at 2.02–2.14 Å
   Mn: 6 O at 1.89 Å
   O: 2 Mn at 1.91 Å, 4 Li at 1.99–2.08 Å
   O: 2 Mn at 1.89 Å, 4 Li at 2.02–2.14 Å
d) P-1, 53.0 Å³ per formula unit, energy above the lowest 378 meV/atom
   Li: 6 O at 2.07–2.29 Å
   Li: 5 O at 2.00–2.13 Å
   Li: 6 O at 1.94–2.05 Å
   Mn: 6 O at 1.91–2.30 Å, 2 Mn at 2.79 Å
   O: 3 Mn at 1.92–2.30 Å, 3 Li at 2.07–2.29 Å
   O: 3 Mn at 1.91–2.22 Å, 2 Li at 2.13 Å
   O: 6 Li at 1.94–2.05 Å
e) C2/m, 49.0 Å³ per formula unit, energy above the lowest 56 meV/atom
   Li: 6 O at 2.03–2.06 Å
   Li: 6 O at 2.03 Å
   Li: 6 O at 2.02–2.17 Å
   Mn: 6 O at 1.76–2.02 Å
   O: 2 Mn at 1.90 Å, 4 Li at 2.04–2.12 Å
   O: 3 Mn at 1.94–2.02 Å, 3 Li at 2.06–2.17 Å
   O: 1 Mn at 1.76 Å, 5 Li at 2.02 Å
f) C2/m, 49.3 Å³ per formula unit, energy above the lowest 54 meV/atom
   Li: 6 O at 2.13–2.16 Å
   Li: 6 O at 2.04 Å
   Li: 6 O at 1.96–2.20 Å
   Mn: 6 O at 1.77–2.03 Å
   O: 3 Mn at 1.94–2.03 Å, 3 Li at 2.08–2.20 Å
   O: 2 Mn at 1.90 Å, 4 Li at 2.00–2.13 Å
   O: 1 Mn at 1.77 Å, 5 Li at 1.96–2.16 Å

Polymorphs of Li2MnOF3

A) P4_1, 70.6 Å³ per formula unit, energy above the lowest 0 meV/atom; a = 5.918 Å, c = 8.062 Å
   Li (0.238, 0.258, 0.370): 3 F at 1.85–1.94 Å, 1 O at 1.95 Å
   Li (0.271, 0.517, 0.755): 5 F at 1.92–2.14 Å, 1 O at 2.11 Å
   Mn (0.003, 0.255, 0.006): 2 O at 1.85 Å, 4 F at 1.94–2.24 Å
   O (0.032, 0.779, 0.732): 2 Mn at 1.85 Å, 2 Li at 1.95–2.11 Å
   F (0.001, 0.277, 0.763): 2 Li at 1.94–2.14 Å, 2 Mn at 1.96–2.24 Å
   F (0.255, 0.502, 0.993): 3 Li at 1.85–1.92 Å, 1 Mn at 2.09 Å
   F (0.240, 0.526, 0.506): 3 Li at 1.93–2.03 Å, 1 Mn at 1.94 Å

B) Pmc2_1, 67.4 Å³ per formula unit, energy above the lowest 41 meV/atom; a = 2.830 Å, b = 5.457 Å, c = 8.735 Å
   Li (0.500, 0.197, 0.870): 5 F at 1.92–2.32 Å, 1 O at 2.09 Å
   Li (0.500, 0.839, 0.693): 5 F at 1.92–2.21 Å, 1 O at 2.08 Å
   Mn (0.000, 0.323, 0.516): 2 O at 1.84 Å, 4 F at 1.99–2.14 Å
   O (0.500, 0.206, 0.630): 2 Mn at 1.84 Å, 2 Li at 2.08 Å
   F (0.000, 0.701, 0.571): 4 Li at 1.92–2.32 Å, 1 Mn at 2.12 Å
   F (0.000, 0.961, 0.847): 4 Li at 1.92–2.07 Å, 1 Mn at 2.14 Å
   F (0.500, 0.557, 0.874): 2 Li at 1.96–2.21 Å, 2 Mn at 1.99 Å

C) C2/m, 70.4 Å³ per formula unit, energy above the lowest 2 meV/atom; a = 9.951 Å, b = 5.895 Å, c = 5.811 Å, β = 124.3 °
   Li (0.500, 0.000, 0.000): 6 F at 1.99 Å
   Li (0.500, 0.000, 0.500): 4 F at 2.04 Å, 2 O at 2.04 Å
   Li (0.876, 0.000, 0.096): 3 F at 1.88–1.92 Å, 1 O at 1.94 Å
   Mn (0.750, 0.750, 0.500): 2 O at 1.86 Å, 4 F at 1.95–2.13 Å
   O (0.255, 0.000, 0.309): 2 Mn at 1.86 Å, 2 Li at 1.94–2.04 Å
   F (0.258, 0.000, 0.771): 2 Li at 1.88–1.99 Å, 2 Mn at 2.13 Å
   F (0.487, 0.762, 0.741): 3 Li at 1.92–2.04 Å, 1 Mn at 1.95 Å

D) C2, 69.9 Å³ per formula unit, energy above the lowest 29 meV/atom; a = 9.593 Å, b = 5.678 Å, c = 5.136 Å, β = 90.5 °
   Li (0.817, 0.855, 0.508): 3 F at 1.86–2.25 Å, 1 O at 1.92 Å
   Li (0.793, 0.133, 0.026): 5 F at 1.88–2.19 Å
   Mn (0.500, 0.886, 0.500): 2 O at 1.85 Å, 4 F at 1.95–2.16 Å
   Mn (0.500, 0.133, 0.000): 2 O at 1.86 Å, 4 F at 1.99–2.08 Å
   O (0.598, 0.109, 0.690): 2 Mn at 1.85 Å, 1 Li at 1.92 Å
   F (0.629, 0.646, 0.629): 3 Li at 1.87–2.25 Å, 1 Mn at 1.95 Å
   F (0.140, 0.860, 0.138): 3 Li at 1.86–2.04 Å, 1 Mn at 1.99 Å
   F (0.634, 0.887, 0.165): 2 Li at 1.88–2.19 Å, 2 Mn at 2.08–2.16 Å

Polymorphs of Li2MnP2O8 (±2 kcal/mol)

A) Cc, 131.3 Å³ per formula unit, energy above the lowest 9.1 kcal/mol
   Li: 4 to 5 O at 1.88–2.44 Å
   Mn: 6 O at 1.83–2.03 Å
   P: 4 O at 1.49–1.57 Å
   O: 1 P at 1.49–1.57 Å, 0 to 1 Mn at 1.83–2.03 Å, 0 to 2 Li at 1.88–2.44 Å
B) P-1, 134.8 Å³ per formula unit, energy above the lowest 13.8 kcal/mol
   Li: 4 O at 1.84–2.29 Å
   Mn: 6 O at 1.83–1.95 Å
   P: 4 O at 1.49–1.56 Å
   O: 1 P at 1.49–1.56 Å, 0 to 2 Li at 1.84–2.29 Å, 0 to 1 Mn at 1.83–1.95 Å
C) P2_1, 139.8 Å³ per formula unit, energy above the lowest 7.9 kcal/mol
   Li: 4 O at 1.84–2.31 Å
   Mn: 6 O at 1.84–1.93 Å
   P: 4 O at 1.49–1.56 Å
   O: 1 P at 1.49–1.56 Å, 0 to 1 Mn at 1.84–1.93 Å, 0 to 2 Li at 1.84–2.31 Å
D) Pbca, 127.1 Å³ per formula unit, energy above the lowest 0.0 kcal/mol
   Li: 5 to 6 O at 1.86–2.38 Å
   Mn: 6 O at 1.88–1.92 Å
   P: 4 O at 1.48–1.57 Å
   O: 1 P at 1.48–1.57 Å, 0 to 1 Mn at 1.88–1.92 Å, 1 to 2 Li at 1.86–2.38 Å

Polymorphs of Li2MnPO5 (±1.4 kcal/mol)

A) C2/c, 90.7 Å³ per formula unit, energy above the lowest 0.5 kcal/mol; a = 7.681 Å, b = 7.585 Å, c = 6.973 Å, β = 116.8 °
   Li: 4 O at 1.91–2.17 Å
   Mn: 6 O at 1.87–2.19 Å
   P: 4 O at 1.52–1.55 Å
   O: 0 to 1 P at 1.52–1.55 Å, 1 to 2 Mn at 1.87–2.19 Å, 1 to 2 Li at 1.91–2.17 Å
B) P2_1/c, 89.6 Å³ per formula unit, energy above the lowest 0.0 kcal/mol; a = 12.801 Å, b = 4.983 Å, c = 12.707 Å, β = 117.8 °
   Li: 4 to 6 O at 1.91–2.38 Å
   Mn: 6 O at 1.76–2.34 Å
   P: 4 O at 1.53–1.55 Å
   O: 0 to 1 P at 1.53–1.55 Å, 1 to 4 Li at 1.91–2.38 Å, 1 to 2 Mn at 1.76–2.34 Å

Polymorphs of Li2MnSi2O6 (±7 meV/atom)

1) C2/c, 129.7 Å³ per formula unit, energy above the lowest 38 meV/atom; a = 5.790 Å, b = 9.744 Å, c = 9.198 Å, β = 91.3 °
   Li: 3 O at 1.91–2.00 Å
   Mn: 4 O at 2.04–2.07 Å
   Si: 4 O at 1.60–1.66 Å
   O: 1 to 2 Si at 1.60–1.66 Å, 0 to 2 Li at 1.91–2.00 Å, 0 to 1 Mn at 2.04–2.07 Å

2) Cc, 128.4 Å³ per formula unit, energy above the lowest 36 meV/atom; a = 5.776 Å, b = 9.740 Å, c = 9.131 Å, β = 90.4 °
   Li: 4 to 5 O at 1.92–2.46 Å
   Mn: 4 O at 2.05–2.09 Å
   Si: 4 O at 1.60–1.66 Å
   O: 1 to 2 Si at 1.60–1.66 Å, 0 to 2 Li at 1.92–2.46 Å, 0 to 1 Mn at 2.05–2.09 Å

3) Fdd2, 125.2 Å³ per formula unit, energy above the lowest 0 meV/atom; a = 7.265 Å, b = 19.297 Å, c = 7.148 Å
   Li: 4 O at 1.89–2.12 Å
   Mn: 4 O at 2.01–2.06 Å
   Si: 4 O at 1.60–1.66 Å
   O: 1 to 2 Si at 1.60–1.66 Å, 1 to 2 Li at 1.89–2.12 Å, 0 to 1 Mn at 2.01–2.06 Å

Polymorphs of Li2MnSnO4

a) P2/m, 81.5 Å³ per formula unit, relative energy 19 meV/atom; a = 5.209 Å, b = 3.088 Å, c = 5.391 Å, β = 110.1 °
   Li (0.000, 0.000, 0.000): 6 O at 2.23–2.32 Å
   Li (0.000, 0.500, 0.500): 6 O at 2.14–2.18 Å
   Mn (0.500, 0.500, 0.000): 6 O at 2.17–2.21 Å
   Sn (0.500, 0.000, 0.500): 6 O at 2.02–2.10 Å
   O (0.731, 0.000, 0.265): 1 Sn at 2.02 Å, 2 Mn at 2.17 Å, 3 Li at 2.18–2.32 Å
   O (0.739, 0.500, 0.732): 2 Sn at 2.10 Å, 3 Li at 2.14–2.23 Å, 1 Mn at 2.21 Å
b) Imma, 82.2 Å³ per formula unit, relative energy 23 meV/atom; a = 6.117 Å, b = 6.150 Å, c = 8.737 Å
   Li (0.250, 0.250, 0.750): 6 O at 2.18 Å
   Li (0.500, 0.000, 0.500): 6 O at 2.23–2.34 Å
   Mn (0.750, 0.750, 0.750): 6 O at 2.16–2.20 Å
   Sn (0.500, 0.000, 0.000): 6 O at 2.03–2.10 Å
   O (0.000, 0.998, 0.732): 1 Sn at 2.03 Å, 2 Mn at 2.16 Å, 3 Li at 2.18–2.34 Å
   O (0.265, 0.250, 0.999): 2 Sn at 2.10 Å, 3 Li at 2.18–2.23 Å, 1 Mn at 2.20 Å
c) I-4m2, 81.5 Å³ per formula unit, relative energy 0 meV/atom; a = 4.187 Å, c = 9.299 Å
   Li (0.500, 0.500, 0.500): 4 O at 2.09 Å
   Li (0.000, 0.500, 0.250): 6 O at 2.12–2.37 Å
   Mn (0.500, 0.000, 0.250): 6 O at 2.12–2.28 Å
   Sn (0.000, 0.000, 0.500): 6 O at 2.01–2.09 Å
   O (0.000, 0.000, 0.716): 1 Sn at 2.01 Å, 2 Li at 2.12 Å, 2 Mn at 2.12 Å
   O (0.000, 0.500, 0.505): 3 Li at 2.09–2.37 Å, 2 Sn at 2.09 Å, 1 Mn at 2.28 Å